## Relaxed crystal structures (computed, from a machine-learned potential, ±0.05 eV per atom)

### Mg2Co3O8
Space group P-1 (No. 2), 13 atoms in the conventional cell
Cell: a = 4.752 Å, b = 5.597 Å, c = 5.732 Å, α = 60.79 °, β = 72.71 °, γ = 89.78 °
Mg ×2 at 0.3448 0.2751 0.4518; neighbours 6 O at 2.04–2.17 Å
Co ×1 at 0.5000 0.0000 0.0000; neighbours 6 O at 1.85–1.89 Å
Co ×2 at 0.0020 0.7413 0.0017; neighbours 6 O at 1.78–1.91 Å
O ×2 at 0.9277 0.5994 0.7934; neighbours 2 Co at 1.78–1.83 Å, 1 Mg at 2.06 Å
O ×2 at 0.9142 0.1040 0.7889; neighbours 3 Co at 1.89–1.91 Å, 1 Mg at 2.17 Å
O ×2 at 0.5985 0.1143 0.2242; neighbours 2 Co at 1.86 Å, 2 Mg at 2.04–2.15 Å
O ×2 at 0.5972 0.6619 0.2225; neighbours 2 Co at 1.85–1.87 Å, 2 Mg at 2.04–2.15 Å
Volume 125.2 Å³ per formula unit, formation energy -21.29 eV per formula unit

### LiMg14Bi
Space group P-6m2 (No. 187), 16 atoms in the conventional cell
Cell: a = 6.377 Å, c = 10.379 Å
Li ×1 at 0.0000 0.0000 0.0000; neighbours 12 Mg at 3.15–3.19 Å
Mg ×3 at 0.9996 0.4998 0.0000; neighbours 10 Mg at 3.14–3.19 Å, 2 Li at 3.19 Å
Mg ×3 at 0.9977 0.4988 0.5000; neighbours 10 Mg at 3.17–3.22 Å, 2 Bi at 3.19 Å
Mg ×6 at 0.1682 0.8318 0.2452; neighbours 10 Mg at 3.14–3.22 Å, 1 Li at 3.15 Å, 1 Bi at 3.23 Å
Mg ×2 at 0.6667 0.3333 0.2497; neighbours 12 Mg at 3.18 Å
Bi ×1 at 0.0000 0.0000 0.5000; neighbours 12 Mg at 3.19–3.23 Å
Volume 365.6 Å³ per formula unit, formation energy -0.46 eV per formula unit

### LiHg2In
Space group Fm-3m (No. 225), 16 atoms in the conventional cell
Cell: a = 6.899 Å
Li ×4 at 0.5000 0.0000 0.0000; neighbours 8 Hg at 2.99 Å
In ×4 at 0.0000 0.5000 0.5000; neighbours 8 Hg at 2.99 Å
Hg ×8 at 0.7500 0.7500 0.7500; neighbours 4 Li at 2.99 Å, 4 In at 2.99 Å
Volume 82.1 Å³ per formula unit, formation energy -0.97 eV per formula unit

### Cu3O2
Space group I4/mmm (No. 139), 10 atoms in the conventional cell
Cell: a = 3.980 Å, c = 7.323 Å
Cu ×4 at 0.0000 0.5000 0.7500; neighbours 2 O at 1.83 Å
Cu ×2 at 0.5000 0.5000 0.5000; neighbours 4 O at 1.99 Å
O ×4 at 0.5000 0.0000 0.0000; neighbours 4 Cu at 1.83–1.99 Å
Volume 58.0 Å³ per formula unit, formation energy -2.19 eV per formula unit

---

## Relaxed crystal structure (±0.7 kcal/mol per atom)

### KNaSr8B6O18
Space group Pm (No. 6), 34 atoms in the conventional cell
Cell: a = 6.864 Å, b = 10.910 Å, c = 6.877 Å, β = 119.74 °
K ×1 at 0.8251 0.0000 0.7083; neighbours 12 O at 2.88–3.52 Å
Na ×1 at 0.0887 0.5000 0.9694; neighbours 5 O at 2.33–2.57 Å
Sr ×2 at 0.5717 0.7197 0.7109; neighbours 8 O at 2.51–2.63 Å
Sr ×2 at 0.4296 0.7755 0.1362; neighbours 8 O at 2.50–2.64 Å
Sr ×2 at 0.0023 0.7520 0.2805; neighbours 9 O at 2.56–2.91 Å
Sr ×1 at 0.2964 0.0000 0.7021; neighbours 8 O at 2.51–2.65 Å
Sr ×1 at 0.7140 0.5000 0.4158; neighbours 8 O at 2.50–2.67 Å
B ×2 at 0.0059 0.7427 0.7102; neighbours 3 O at 1.38 Å
B ×1 at 0.3369 0.0000 0.2998; neighbours 3 O at 1.37–1.39 Å
B ×1 at 0.6573 0.5000 0.9702; neighbours 3 O at 1.38 Å
B ×1 at 0.7564 0.0000 0.1185; neighbours 3 O at 1.36–1.40 Å
B ×1 at 0.2551 0.5000 0.3870; neighbours 3 O at 1.36–1.40 Å
O ×1 at 0.2834 0.0000 0.0789; neighbours 1 B at 1.37 Å, 3 Sr at 2.60–2.64 Å, 1 K at 2.90 Å
O ×1 at 0.6988 0.5000 0.7934; neighbours 1 B at 1.38 Å, 1 Na at 2.33 Å, 3 Sr at 2.52–2.65 Å
O ×1 at 0.9142 0.0000 0.3402; neighbours 1 B at 1.36 Å, 3 Sr at 2.57–2.85 Å, 1 K at 2.88 Å
O ×1 at 0.0887 0.5000 0.4392; neighbours 1 B at 1.36 Å, 3 Sr at 2.50–2.91 Å
O ×2 at 0.6355 0.6098 0.0588; neighbours 1 B at 1.39 Å, 4 Sr at 2.51–2.70 Å
O ×2 at 0.3735 0.8910 0.4184; neighbours 1 B at 1.39 Å, 4 Sr at 2.50–2.70 Å, 1 K at 2.98 Å
O ×2 at 0.0125 0.7244 0.9112; neighbours 1 B at 1.38 Å, 1 Na at 2.49 Å, 3 Sr at 2.55–2.63 Å, 1 K at 3.30 Å
O ×2 at 0.1971 0.7790 0.7059; neighbours 1 B at 1.39 Å, 4 Sr at 2.51–2.63 Å, 1 K at 3.52 Å
O ×2 at 0.8049 0.7283 0.5116; neighbours 1 B at 1.39 Å, 4 Sr at 2.56–2.64 Å, 1 K at 3.23 Å
O ×2 at 0.6734 0.8908 0.9980; neighbours 1 B at 1.40 Å, 4 Sr at 2.55–2.65 Å, 1 K at 2.92 Å
O ×2 at 0.3360 0.6087 0.3448; neighbours 1 B at 1.40 Å, 4 Sr at 2.53–2.67 Å, 1 Na at 2.57 Å
Volume 447.2 Å³ per formula unit, formation energy -2425 kcal/mol